LiMn3B3O9 polymorphs (computed, ±7 meV/atom)

a) P-1, 168.1 Å³ per formula unit, relative energy 0 meV/atom
   Li: 4 O at 1.87–1.97 Å
   Mn: 5 to 6 O at 1.89–2.44 Å
   B: 3 O at 1.33–1.40 Å
   O: 1 B at 1.33–1.40 Å, 1 to 2 Mn at 1.89–2.44 Å, 0 to 1 Li at 1.87–1.97 Å

b) P-1, 169.7 Å³ per formula unit, relative energy 21 meV/atom
   Li: 4 O at 1.89–2.02 Å
   Mn: 5 to 6 O at 1.83–2.44 Å
   B: 3 O at 1.33–1.41 Å
   O: 1 B at 1.33–1.41 Å, 0 to 1 Li at 1.89–2.02 Å, 1 to 3 Mn at 1.83–2.44 Å

c) P-1, 172.7 Å³ per formula unit, relative energy 6 meV/atom
   Li: 4 O at 1.87–2.00 Å
   Mn: 5 O at 1.87–2.22 Å
   B: 3 O at 1.34–1.41 Å
   O: 1 B at 1.34–1.41 Å, 0 to 1 Li at 1.87–2.00 Å, 1 to 2 Mn at 1.87–2.22 Å

d) P1, 173.8 Å³ per formula unit, relative energy 19 meV/atom
   Li: 4 O at 1.87–2.06 Å
   Mn: 5 O at 1.86–2.28 Å
   B: 3 O at 1.32–1.41 Å
   O: 1 B at 1.32–1.41 Å, 1 to 2 Mn at 1.86–2.28 Å, 0 to 1 Li at 1.87–2.06 Å

---

Li3MnB2O6 polymorphs (±1.9 kcal/mol)

a) P2_1/c, 111.0 Å³ per formula unit, energy above the lowest 7.1 kcal/mol; a = 9.034 Å, b = 5.944 Å, c = 9.177 Å, β = 115.8 °
   Li: 4 O at 1.86–2.16 Å
   Mn: 6 O at 1.90–2.22 Å
   B: 3 O at 1.33–1.41 Å
   O: 1 B at 1.33–1.41 Å, 2 Li at 1.86–2.16 Å, 1 Mn at 1.90–2.22 Å

b) P2_1/c, 116.7 Å³ per formula unit, energy above the lowest 19.1 kcal/mol; a = 6.023 Å, b = 7.869 Å, c = 10.561 Å, β = 111.2 °
   Li: 3 to 4 O at 1.88–2.04 Å
   Mn: 5 O at 1.86–2.15 Å
   B: 3 O at 1.34–1.40 Å
   O: 1 B at 1.34–1.40 Å, 0 to 2 Mn at 1.86–2.15 Å, 1 to 3 Li at 1.88–2.04 Å

c) P-1, 111.7 Å³ per formula unit, energy above the lowest 5.9 kcal/mol; a = 5.088 Å, b = 6.103 Å, c = 7.561 Å, α = 107.9 °, β = 90.2 °, γ = 90.9 °
   Li: 4 to 5 O at 1.86–2.45 Å
   Mn: 5 O at 1.87–2.07 Å
   B: 3 O at 1.35–1.40 Å
   O: 1 B at 1.35–1.40 Å, 1 to 4 Li at 1.86–2.45 Å, 0 to 1 Mn at 1.87–2.07 Å

d) P2_1/c, 108.4 Å³ per formula unit, energy above the lowest 12.2 kcal/mol; a = 5.656 Å, b = 8.081 Å, c = 10.756 Å, β = 118.1 °
   Li: 3 to 5 O at 1.85–2.33 Å
   Mn: 5 O at 1.91–2.03 Å
   B: 3 O at 1.35–1.40 Å
   O: 1 B at 1.35–1.40 Å, 1 to 3 Li at 1.85–2.33 Å, 0 to 1 Mn at 1.91–2.03 Å

e) P2_1/c, 106.3 Å³ per formula unit, energy above the lowest 0.0 kcal/mol; a = 5.173 Å, b = 8.856 Å, c = 10.486 Å, β = 117.7 °
   Li: 4 to 5 O at 1.89–2.31 Å
   Mn: 5 O at 1.92–2.02 Å
   B: 3 O at 1.35–1.40 Å
   O: 1 B at 1.35–1.40 Å, 0 to 1 Mn at 1.92–2.02 Å, 2 to 4 Li at 1.89–2.31 Å